Relaxed crystal structures (computed, from a machine-learned potential, ±0.05 eV per atom)

GdC6N9
Space group Cmcm (No. 63), 64 atoms in the conventional cell
Cell: a = 7.799 Å, b = 11.229 Å, c = 9.978 Å
Gd ×4; neighbours 9 N at 2.46–2.71 Å
C ×16; neighbours 2 N at 1.16–1.31 Å
C ×8; neighbours 2 N at 1.16–1.31 Å
N ×16; neighbours 1 C at 1.16 Å, 1 Gd at 2.46 Å
N ×8; neighbours 1 C at 1.16 Å, 1 Gd at 2.47 Å
N ×8; neighbours 2 C at 1.31 Å, 1 Gd at 2.71 Å
N ×4; neighbours 2 C at 1.31 Å, 1 Gd at 2.64 Å
Volume 218.5 Å³ per formula unit, formation energy 0.76 eV per formula unit

Gd2CN2O2
Space group P-3m1 (No. 164), 7 atoms in the conventional cell
Cell: a = 3.762 Å, c = 8.195 Å
Gd ×2; neighbours 4 O at 2.26–2.32 Å, 3 N at 2.58 Å
C ×1; neighbours 2 N at 1.23 Å
N ×2; neighbours 1 C at 1.23 Å, 3 Gd at 2.58 Å
O ×2; neighbours 4 Gd at 2.26–2.32 Å
Volume 100.4 Å³ per formula unit, formation energy -16.09 eV per formula unit

Gd2Si4CN6
Space group P2_1/c (No. 14), 52 atoms in the conventional cell
Cell: a = 5.942 Å, b = 9.918 Å, c = 11.905 Å, β = 119.65 °
Gd ×4; neighbours 9 N at 2.36–3.30 Å
Gd ×4; neighbours 6 N at 2.36–2.61 Å
Si ×4; neighbours 3 N at 1.72–1.75 Å, 1 C at 1.87 Å
Si ×4; neighbours 3 N at 1.72–1.75 Å, 1 C at 1.91 Å
Si ×4; neighbours 3 N at 1.72–1.75 Å, 1 C at 1.90 Å
Si ×4; neighbours 3 N at 1.74–1.76 Å, 1 C at 1.90 Å
C ×4; neighbours 4 Si at 1.87–1.91 Å
N ×4; neighbours 2 Si at 1.72 Å, 2 Gd at 2.36–2.82 Å
N ×4; neighbours 2 Si at 1.72–1.74 Å, 2 Gd at 2.36–2.40 Å
N ×4; neighbours 2 Si at 1.73–1.75 Å, 2 Gd at 2.38–2.49 Å
N ×4; neighbours 2 Si at 1.74 Å, 3 Gd at 2.39–3.26 Å
N ×4; neighbours 2 Si at 1.73 Å, 3 Gd at 2.36–3.30 Å
N ×4; neighbours 2 Si at 1.75 Å, 3 Gd at 2.36–3.18 Å
Volume 152.4 Å³ per formula unit, formation energy -17.35 eV per formula unit

Gd4Ni13C4
Space group Cmmm (No. 65), 42 atoms in the conventional cell
Cell: a = 11.775 Å, b = 11.975 Å, c = 3.872 Å
Gd ×4; neighbours 14 Ni at 2.68–3.04 Å, 7 Gd at 3.87–4.68 Å
Gd ×4; neighbours 11 Ni at 2.65–3.21 Å, 4 C at 2.72 Å, 7 Gd at 3.58–4.68 Å
Ni ×2; neighbours 8 Ni at 2.42–2.50 Å, 4 Gd at 2.98 Å
Ni ×8; neighbours 2 C at 1.89–1.92 Å, 5 Ni at 2.55–2.71 Å, 4 Gd at 2.82–2.91 Å
Ni ×4; neighbours 2 C at 1.94 Å, 8 Ni at 2.70 Å, 4 Gd at 3.03–3.21 Å
Ni ×8; neighbours 1 C at 1.88 Å, 8 Ni at 2.43–2.71 Å, 4 Gd at 3.04 Å
Ni ×4; neighbours 7 Ni at 2.42–2.90 Å, 3 Gd at 2.65–2.68 Å
C ×4; neighbours 6 Ni at 1.88–1.94 Å
C ×4; neighbours 1 C at 1.36 Å, 2 Ni at 1.92 Å, 4 Gd at 2.72 Å
Volume 273.0 Å³ per formula unit, formation energy -6.79 eV per formula unit